# Relaxed crystal structures (computed, from a machine-learned potential, ±1.2 kcal/mol per atom)

Y4Pt
Space group Fd-3m (No. 227), 40 atoms in the conventional cell, origin choice 2
Cell: a = 10.977 Å
Y ×32 at 0.2637 0.7637 0.2637; neighbours 1 Pt at 2.64 Å, 12 Y at 3.45–4.31 Å
Pt ×8 at 0.8750 0.8750 0.3750; neighbours 4 Y at 2.64 Å
Volume 165.4 Å³ per formula unit, formation energy 6 kcal/mol

---

YPt2
Space group Fd-3m (No. 227), 24 atoms in the conventional cell, origin choice 2
Cell: a = 7.590 Å
Y ×8 at 0.1250 0.1250 0.1250; neighbours 12 Pt at 3.15 Å, 4 Y at 3.29 Å
Pt ×16 at 0.2500 0.0000 0.7500; neighbours 6 Pt at 2.68 Å, 6 Y at 3.15 Å
Volume 54.7 Å³ per formula unit, formation energy -75 kcal/mol

---

YPt2Zn
Space group R-3m (No. 166), 12 atoms in the conventional cell
Cell: a = 4.371 Å, c = 13.363 Å
Y ×3 at 0.3333 0.6667 0.1667; neighbours 8 Pt at 2.89–2.97 Å, 6 Zn at 3.37 Å, 6 Y at 4.37 Å
Zn ×3 at 0.6667 0.3333 0.3333; neighbours 6 Pt at 2.61 Å, 6 Y at 3.37 Å
Pt ×6 at 0.3333 0.6667 0.3827; neighbours 3 Zn at 2.61 Å, 3 Pt at 2.85 Å, 4 Y at 2.89–2.97 Å
Volume 73.7 Å³ per formula unit, formation energy -80 kcal/mol

---

Y2PtZn
Space group Fm-3m (No. 225), 16 atoms in the conventional cell
Cell: a = 6.993 Å
Y ×8 at 0.7500 0.7500 0.2500; neighbours 4 Pt at 3.03 Å, 4 Zn at 3.03 Å, 6 Y at 3.50 Å
Zn ×4 at 0.5000 0.5000 0.5000; neighbours 8 Y at 3.03 Å
Pt ×4 at 0.5000 0.5000 0.0000; neighbours 8 Y at 3.03 Å
Volume 85.5 Å³ per formula unit, formation energy -71 kcal/mol